## Crystal structures (calculated, ±1.5 kcal/mol per atom)

### CdZr4P6O24
Space group R-3 (No. 148), 105 atoms in the conventional cell
Cell: a = 8.857 Å, c = 22.045 Å
Zr ×6 at 0.3333 0.6667 0.5309
Zr ×6 at 0.0000 0.0000 0.3521
Cd ×3 at 0.0000 0.0000 0.5000
P ×18 at 0.6275 0.9495 0.4203
O ×18 at 0.5352 0.8435 0.4759
O ×18 at 0.8515 0.3198 0.6374
O ×18 at 0.3607 0.8739 0.5804
O ×18 at 0.0240 0.8382 0.4199
Volume 499.2 Å³ per formula unit, formation energy -2399 kcal/mol

---

### Fe2Ti3SnP6O24
Space group R3 (No. 146), 108 atoms in the conventional cell
Cell: a = 8.613 Å, c = 20.630 Å
Ti ×3 at 0.0000 0.0000 0.1427
Ti ×3 at 0.0000 0.0000 0.3547
Ti ×3 at 0.0000 0.0000 0.6427
Fe ×3 at 0.0000 0.0000 0.0050
Fe ×3 at 0.0000 0.0000 0.5007
Sn ×3 at 0.0000 0.0000 0.8570
P ×9 at 0.6649 0.0387 0.5825
P ×9 at 0.6331 0.6723 0.4158
O ×9 at 0.8097 0.9962 0.3094
O ×9 at 0.6508 0.5041 0.4101
O ×9 at 0.5401 0.6758 0.4785
O ×9 at 0.8240 0.8368 0.4219
O ×9 at 0.6509 0.1263 0.5218
O ×9 at 0.4960 0.8505 0.5930
O ×9 at 0.8293 0.0157 0.5764
O ×9 at 0.8104 0.7961 0.6897
Volume 441.8 Å³ per formula unit, formation energy -2127 kcal/mol

---

### UH16C6N4SeO8
Space group P2_1/c (No. 14), 144 atoms in the conventional cell
Cell: a = 6.935 Å, b = 14.665 Å, c = 15.457 Å, β = 113.36 °
U ×4 at 0.1412 0.6372 0.8844
H ×4 at 0.2791 0.9279 0.7259
H ×4 at 0.3005 0.8137 0.6385
H ×4 at 0.3755 0.6704 0.6092
H ×4 at 0.2377 0.6283 0.6762
H ×4 at 0.5097 0.6533 0.7326
H ×4 at 0.1504 0.9721 0.8500
H ×4 at 0.4294 0.9692 0.8980
H ×4 at 0.2874 0.8747 0.9135
H ×4 at 0.6476 0.8689 0.6138
H ×4 at 0.6730 0.9299 0.7477
H ×4 at 0.6221 0.7302 0.5287
H ×4 at 0.8196 0.6813 0.6313
H ×4 at 0.8876 0.7638 0.5641
H ×4 at 0.7962 0.9423 0.9113
H ×4 at 0.9704 0.8499 0.9262
H ×4 at 0.7030 0.8280 0.8998
C ×4 at 0.3618 0.6742 0.6767
C ×4 at 0.2868 0.9285 0.8650
C ×4 at 0.7680 0.7430 0.5893
C ×4 at 0.8116 0.8743 0.8865
C ×4 at 0.3096 0.7977 0.7706
C ×4 at 0.8052 0.8096 0.7406
Se ×4 at 0.6855 0.5417 0.9359
N ×4 at 0.3132 0.7681 0.6895
N ×4 at 0.2780 0.8871 0.7786
N ×4 at 0.7315 0.8135 0.6468
N ×4 at 0.7698 0.8805 0.7871
O ×4 at 0.2008 0.7047 0.9879
O ×4 at 0.0873 0.5682 0.7827
O ×4 at 0.8038 0.6140 0.8931
O ×4 at 0.1533 0.4942 0.9600
O ×4 at 0.5005 0.5967 0.9552
O ×4 at 0.3369 0.7431 0.8377
O ×4 at 0.9053 0.7408 0.7851
O ×4 at 0.5892 0.4580 0.8626
Volume 360.8 Å³ per formula unit, formation energy -596 kcal/mol

---

### Be3Mn4Ge3SeO12
Space group P-43n (No. 218), 46 atoms in the conventional cell
Cell: a = 8.483 Å
Mn ×8 at 0.6738 0.6738 0.6738
Be ×6 at 0.2500 0.5000 0.0000
Ge ×6 at 0.2500 0.0000 0.5000
Se ×2 at 0.0000 0.0000 0.0000
O ×24 at 0.1362 0.8535 0.5885
Volume 305.2 Å³ per formula unit, formation energy -1206 kcal/mol

---

### Fe4O3F5
Space group P-1 (No. 2), 24 atoms in the conventional cell
Cell: a = 4.640 Å, b = 4.650 Å, c = 12.264 Å, α = 90.21 °, β = 90.79 °, γ = 90.85 °
Fe ×1 at 0.0000 0.0000 0.0000
Fe ×2 at 0.0366 0.0249 0.2410
Fe ×1 at 0.0000 0.0000 0.5000
Fe ×2 at 0.4615 0.5275 0.1341
Fe ×2 at 0.5133 0.5167 0.6138
O ×2 at 0.8043 0.1796 0.8752
O ×2 at 0.6995 0.6984 0.4968
O ×2 at 0.6913 0.6756 0.7473
F ×2 at 0.7897 0.2264 0.1287
F ×2 at 0.8075 0.2033 0.3643
F ×2 at 0.7952 0.1889 0.6335
F ×2 at 0.6868 0.6826 0.0010
F ×2 at 0.7068 0.7223 0.2496
Volume 132.3 Å³ per formula unit, formation energy -597 kcal/mol

---

### CaSnNbVO6
Space group F-43m (No. 216), 40 atoms in the conventional cell
Cell: a = 7.850 Å
Ca ×4 at 0.0000 0.5000 0.5000
Nb ×4 at 0.7500 0.7500 0.7500
V ×4 at 0.2500 0.2500 0.2500
Sn ×4 at 0.0000 0.5000 0.0000
O ×24 at 0.0002 0.2500 0.2500
Volume 120.9 Å³ per formula unit, formation energy -587 kcal/mol